# Relaxed crystal structures (computed, ±1.2 kcal/mol per atom)

### SmZnSn
Space group P6_3/mmc (No. 194), 12 atoms in the conventional cell
Cell: a = 4.476 Å, c = 16.184 Å
Sm ×2 at 0.0000 0.0000 0.5000
Sm ×2 at 0.0000 0.0000 0.7500
Zn ×4 at 0.3333 0.6667 0.1568
Sn ×4 at 0.6667 0.3333 0.3847
Volume 70.2 Å³ per formula unit, formation energy -51 kcal/mol
Same arrangement of atoms: DyZnSn, CeAuSb, YZnSn, HoZnSn

---

### SrSm3
Space group Pm-3m (No. 221), 4 atoms in the conventional cell
Cell: a = 5.325 Å
Sr ×1 at 0.0000 0.0000 0.0000
Sm ×3 at 0.0000 0.5000 0.5000
Volume 151.0 Å³ per formula unit, formation energy 19 kcal/mol
Same arrangement of atoms: Mo3Pd, Ti3Hg, Ca3Mg, RhAg3

---

### SmTa3
Space group Fm-3m (No. 225), 16 atoms in the conventional cell
Cell: a = 6.836 Å
Sm ×4 at 0.0000 0.5000 0.5000
Ta ×8 at 0.2500 0.7500 0.7500
Ta ×4 at 0.5000 0.5000 0.5000
Volume 79.9 Å³ per formula unit, formation energy 38 kcal/mol
Same arrangement of atoms: CsNp3

---

### TbSm
Space group P-6m2 (No. 187), 2 atoms in the conventional cell
Cell: a = 3.583 Å, c = 5.741 Å
Tb ×1 at 0.0000 0.0000 0.5000
Sm ×1 at 0.3333 0.6667 0.0000
Volume 63.8 Å³ per formula unit, formation energy 0 kcal/mol
Same arrangement of atoms: ErZr, LuZr, RuNi, CoZn

---

### SmTe
Space group Fm-3m (No. 225), 8 atoms in the conventional cell
Cell: a = 6.546 Å
Sm ×4 at 0.0000 0.5000 0.0000
Te ×4 at 0.0000 0.0000 0.0000
Volume 70.1 Å³ per formula unit, formation energy -87 kcal/mol
Same arrangement of atoms: ErTe, DyBi, SmP, NpBi

---

### SmTe
Space group Pm-3m (No. 221), 2 atoms in the conventional cell
Cell: a = 3.969 Å
Sm ×1 at 0.0000 0.0000 0.0000
Te ×1 at 0.5000 0.5000 0.5000
Volume 62.5 Å³ per formula unit, formation energy -77 kcal/mol
Same arrangement of atoms: CaZn, MnSb, HoIn, TiZn

---

### Sm2Te3
Space group I-42d (No. 122), 80 atoms in the conventional cell
Cell: a = 9.302 Å, c = 28.084 Å
Sm ×8 at 0.0000 0.5000 0.9172
Sm ×8 at 0.2500 0.8804 0.8750
Sm ×16 at 0.8713 0.7567 0.7902
Te ×16 at 0.0736 0.1790 0.8970
Te ×16 at 0.3250 0.5720 0.9332
Te ×16 at 0.5788 0.6781 0.7339
Volume 151.9 Å³ per formula unit, formation energy -191 kcal/mol
Same arrangement of atoms: Np2Te3, U2Te3, Pr2Te3, Pu2Te3

---

### Sm2Te3
Space group Pnma (No. 62), 20 atoms in the conventional cell
Cell: a = 12.039 Å, b = 4.335 Å, c = 11.793 Å
Sm ×4 at 0.4843 0.7500 0.6875
Sm ×4 at 0.6954 0.2500 0.9997
Te ×4 at 0.5440 0.7500 0.1240
Te ×4 at 0.6195 0.2500 0.5568
Te ×4 at 0.7251 0.7500 0.8008
Volume 153.9 Å³ per formula unit, formation energy -194 kcal/mol